## Relaxed crystal structures (computed, machine-learned potential, ±1.2 kcal/mol per atom)

### BaSiGe
Space group P2_13 (No. 198), 12 atoms in the conventional cell
Cell: a = 6.787 Å
Ba ×4; neighbours 7 Si at 3.36–4.01 Å, 7 Ge at 3.40–3.94 Å, 6 Ba at 4.16 Å
Si ×4; neighbours 3 Ge at 2.49 Å, 7 Ba at 3.36–4.01 Å
Ge ×4; neighbours 3 Si at 2.49 Å, 7 Ba at 3.40–3.94 Å
Volume 78.2 Å³ per formula unit, formation energy -33 kcal/mol
Same arrangement of atoms: EuIrP, PrIrSi, SrIrP, BaPtP

### Ba2Ge2Te5
Space group Pna2_1 (No. 33), 36 atoms in the conventional cell
Cell: a = 13.307 Å, b = 9.116 Å, c = 9.926 Å
Ba ×4; neighbours 9 Te at 3.47–4.18 Å, 2 Ge at 3.95–4.12 Å, 4 Ba at 4.63–5.15 Å
Ba ×4; neighbours 9 Te at 3.50–3.96 Å, 1 Ge at 3.79 Å, 4 Ba at 4.63–5.15 Å
Ge ×4; neighbours 1 Ge at 2.45 Å, 3 Te at 2.60–2.62 Å, 2 Ba at 3.79–4.12 Å
Ge ×4; neighbours 1 Ge at 2.45 Å, 3 Te at 2.57–2.60 Å, 1 Ba at 3.95 Å
Te ×4; neighbours 1 Ge at 2.57 Å, 3 Ba at 3.54–3.76 Å
Te ×4; neighbours 2 Ge at 2.60 Å, 3 Ba at 3.69–4.18 Å
Te ×4; neighbours 1 Ge at 2.57 Å, 4 Ba at 3.54–3.64 Å
Te ×4; neighbours 1 Ge at 2.60 Å, 4 Ba at 3.50–3.61 Å
Te ×4; neighbours 1 Ge at 2.60 Å, 4 Ba at 3.47–3.53 Å
Volume 301.0 Å³ per formula unit, formation energy -212 kcal/mol

### BaZn2Ge2
Space group I4/mmm (No. 139), 10 atoms in the conventional cell
Cell: a = 4.514 Å, c = 10.462 Å
Ba ×2; neighbours 10 Ge at 3.44–3.94 Å, 8 Zn at 3.45 Å, 4 Ba at 4.51 Å
Zn ×4; neighbours 4 Ge at 2.62 Å, 4 Ba at 3.45 Å
Ge ×4; neighbours 1 Ge at 2.58 Å, 4 Zn at 2.62 Å, 5 Ba at 3.44–3.94 Å
Volume 106.6 Å³ per formula unit, formation energy -53 kcal/mol

### Ba3In2H12O12
Space group Ia-3d (No. 230), 232 atoms in the conventional cell
Cell: a = 14.026 Å
Ba ×24; neighbours 8 O at 2.75–2.80 Å
In ×16; neighbours 6 O at 2.16 Å
H ×96; neighbours 1 O at 0.96 Å
O ×96; neighbours 1 H at 0.96 Å, 1 In at 2.16 Å, 2 Ba at 2.75–2.80 Å
Volume 344.9 Å³ per formula unit, formation energy -1166 kcal/mol
Same arrangement of atoms: Sr3Al2H12O12, Ca3Al2H12O12

### Ba3Ir2H12
Space group P1 (No. 1), 17 atoms in the conventional cell
Cell: a = 5.289 Å, b = 6.768 Å, c = 7.002 Å, α = 95.15 °, β = 90.00 °, γ = 112.97 °
Ba ×1; neighbours 11 H at 2.47–3.02 Å
Ba ×1; neighbours 13 H at 2.69–3.51 Å
Ba ×1; neighbours 12 H at 2.64–3.13 Å
H ×1; neighbours 1 Ir at 1.63 Å, 3 Ba at 2.85–3.12 Å
H ×1; neighbours 1 Ir at 1.66 Å, 3 Ba at 2.76–2.88 Å
H ×1; neighbours 3 Ba at 2.47–2.74 Å
H ×1; neighbours 1 Ir at 1.66 Å, 4 Ba at 2.73–3.51 Å
H ×1; neighbours 1 Ir at 1.67 Å, 3 Ba at 2.78–3.02 Å
H ×1; neighbours 1 Ir at 1.69 Å, 3 Ba at 2.71–3.01 Å
H ×1; neighbours 1 Ir at 1.66 Å, 3 Ba at 2.64–2.75 Å
H ×1; neighbours 1 Ir at 1.67 Å, 3 Ba at 2.78–3.02 Å
H ×1; neighbours 1 Ir at 1.66 Å, 3 Ba at 2.64–2.75 Å
H ×1; neighbours 1 Ir at 1.66 Å, 3 Ba at 2.76–2.88 Å
H ×1; neighbours 1 Ir at 1.60 Å, 2 Ba at 2.66–2.69 Å
H ×1; neighbours 1 Ir at 1.63 Å, 3 Ba at 2.84–3.13 Å
Ir ×1; neighbours 6 H at 1.66–1.69 Å
Ir ×1; neighbours 5 H at 1.60–1.66 Å
Volume 229.7 Å³ per formula unit, formation energy -171 kcal/mol

### NaBaIrH6
Space group F-43m (No. 216), 36 atoms in the conventional cell
Cell: a = 7.727 Å
Ba ×4; neighbours 12 H at 2.74 Å
Na ×4; neighbours 12 H at 2.74 Å
H ×24; neighbours 1 Ir at 1.67 Å, 2 Na at 2.74 Å, 2 Ba at 2.74 Å
Ir ×4; neighbours 6 H at 1.67 Å
Volume 115.3 Å³ per formula unit, formation energy -114 kcal/mol